# Relaxed crystal structure (calculated, ±0.03 eV per atom)

CaMn3P4O14
Space group P2_1/c (No. 14), 44 atoms in the conventional cell
Cell: a = 7.546 Å, b = 7.679 Å, c = 9.551 Å, β = 111.58 °
Ca ×2 at 0.5000 0.0000 0.5000; neighbours 8 O at 2.42–2.68 Å
Mn ×4 at 0.1920 0.1208 0.0315; neighbours 6 O at 2.14–2.24 Å
Mn ×2 at 0.0000 0.0000 0.5000; neighbours 6 O at 2.12–2.21 Å
P ×4 at 0.6000 0.9303 0.2056; neighbours 4 O at 1.51–1.60 Å
P ×4 at 0.8709 0.2058 0.1899; neighbours 4 O at 1.51–1.60 Å
O ×4 at 0.8160 0.3763 0.1064; neighbours 1 P at 1.51 Å, 1 Mn at 2.21 Å, 1 Ca at 2.42 Å
O ×4 at 0.2738 0.3813 0.1318; neighbours 1 P at 1.54 Å, 2 Mn at 2.18–2.21 Å, 1 Ca at 2.63 Å
O ×4 at 0.6189 0.8020 0.0924; neighbours 1 P at 1.51 Å, 1 Mn at 2.24 Å, 1 Ca at 2.53 Å
O ×4 at 0.6730 0.1156 0.1727; neighbours 2 P at 1.60 Å
O ×4 at 0.4023 0.5296 0.7010; neighbours 1 P at 1.51 Å, 1 Mn at 2.14 Å, 1 Ca at 2.68 Å
O ×4 at 0.0190 0.7825 0.6423; neighbours 1 P at 1.51 Å, 2 Mn at 2.12–2.21 Å
O ×4 at 0.9651 0.4159 0.6128; neighbours 1 P at 1.52 Å, 2 Mn at 2.14 Å
Volume 257.3 Å³ per formula unit, formation energy -58.72 eV per formula unit